## Relaxed crystal structures (computed, machine-learned potential, ±3 kJ/mol per atom)

LiTi3O6
Space group Cm (No. 8), 20 atoms in the conventional cell
Cell: a = 14.045 Å, b = 2.929 Å, c = 4.942 Å, β = 92.44 °
Li ×2 at 0.2150 0.0000 0.0629
Ti ×2 at 0.1518 0.5000 0.5285
Ti ×2 at 0.4953 0.5000 0.9956
Ti ×2 at 0.3472 0.0000 0.4771
O ×2 at 0.4050 0.5000 0.6907
O ×2 at 0.2673 0.5000 0.2899
O ×2 at 0.0717 0.5000 0.8246
O ×2 at 0.4320 0.0000 0.1877
O ×2 at 0.2275 0.0000 0.6961
O ×2 at 0.0995 0.0000 0.3072
Volume 101.6 Å³ per formula unit, formation energy -3014 kJ/mol

---

LiTi3O4
Space group Cm (No. 8), 16 atoms in the conventional cell
Cell: a = 9.909 Å, b = 2.949 Å, c = 5.080 Å, β = 100.44 °
Li ×2 at 0.7433 0.5000 0.2666
Ti ×2 at 0.4978 0.0000 0.9931
Ti ×2 at 0.7617 0.0000 0.7715
Ti ×2 at 0.4964 0.5000 0.5391
O ×2 at 0.6374 0.5000 0.9073
O ×2 at 0.3627 0.0000 0.6097
O ×2 at 0.3817 0.5000 0.1455
O ×2 at 0.6192 0.0000 0.4029
Volume 73.0 Å³ per formula unit, formation energy -2142 kJ/mol

---

Li7Ti16O32
Space group I-42m (No. 121), 110 atoms in the conventional cell
Cell: a = 8.362 Å, c = 16.726 Å
Li ×4 at 0.5000 0.0000 0.2500
Li ×8 at 0.2517 0.2517 0.3758
Li ×2 at 0.0000 0.0000 0.5000
Ti ×8 at 0.6251 0.3749 0.3132
Ti ×16 at 0.6241 0.1277 0.4378
Ti ×8 at 0.1246 0.8754 0.3131
O ×16 at 0.8622 0.6367 0.1815
O ×8 at 0.6124 0.6124 0.3056
O ×8 at 0.6127 0.3873 0.1935
O ×16 at 0.3874 0.1118 0.4437
O ×8 at 0.3588 0.6412 0.4292
O ×8 at 0.1370 0.8630 0.4314
Volume 584.8 Å³ per formula unit, formation energy -16360 kJ/mol

---

LiTiO2
Space group Ima2 (No. 46), 32 atoms in the conventional cell
Cell: a = 5.783 Å, b = 5.779 Å, c = 8.320 Å
Li ×4 at 0.7500 0.2567 0.7520
Li ×4 at 0.0000 0.0000 0.9999
Ti ×4 at 0.7500 0.7433 0.2434
Ti ×4 at 0.5000 0.5000 0.0039
O ×4 at 0.7500 0.2733 0.0020
O ×4 at 0.5000 0.0000 0.7512
O ×4 at 0.2500 0.2440 0.9950
O ×4 at 0.0000 0.5000 0.7526
Volume 34.8 Å³ per formula unit, formation energy -1109 kJ/mol

---

LiTi11O20
Space group P-1 (No. 2), 64 atoms in the conventional cell
Cell: a = 7.160 Å, b = 7.609 Å, c = 13.110 Å, α = 90.48 °, β = 92.88 °, γ = 104.41 °
Li ×2 at 0.3960 0.9569 0.7782
Ti ×2 at 0.0104 0.9222 0.2021
Ti ×2 at 0.0344 0.4322 0.7130
Ti ×2 at 0.0042 0.2914 0.1283
Ti ×2 at 0.9996 0.2007 0.3715
Ti ×2 at 0.3222 0.9407 0.4232
Ti ×2 at 0.3073 0.7128 0.0826
Ti ×2 at 0.3156 0.5666 0.5199
Ti ×2 at 0.3367 0.4329 0.9286
Ti ×2 at 0.3592 0.6273 0.2882
Ti ×2 at 0.3072 0.2156 0.5868
Ti ×2 at 0.3204 0.0848 0.0090
O ×2 at 0.1221 0.8843 0.7664
O ×2 at 0.1691 0.8255 0.9761
O ×2 at 0.1725 0.9563 0.5477
O ×2 at 0.1645 0.7362 0.2042
O ×2 at 0.1559 0.5409 0.8363
O ×2 at 0.1648 0.6198 0.6232
O ×2 at 0.1870 0.6798 0.4029
O ×2 at 0.1424 0.4010 0.2687
O ×2 at 0.1576 0.2384 0.6967
O ×2 at 0.1706 0.1775 0.9049
O ×2 at 0.1693 0.3251 0.4764
O ×2 at 0.1762 0.4625 0.0469
O ×2 at 0.1630 0.0368 0.3369
O ×2 at 0.1675 0.1149 0.1201
O ×2 at 0.4833 0.9507 0.0939
O ×2 at 0.4939 0.6816 0.9708
O ×2 at 0.4938 0.8840 0.3272
O ×2 at 0.5067 0.8310 0.5226
O ×2 at 0.5005 0.4607 0.5998
O ×2 at 0.4946 0.6049 0.1733
Volume 345.3 Å³ per formula unit, formation energy -9805 kJ/mol

---

LiTiO2
Space group P6_3/mmc (No. 194), 8 atoms in the conventional cell
Cell: a = 2.844 Å, c = 10.057 Å
Li ×2 at 0.0000 0.0000 0.5000
Ti ×2 at 0.3333 0.6667 0.2500
O ×4 at 0.3333 0.6667 0.6288
Volume 35.2 Å³ per formula unit, formation energy -1087 kJ/mol

---

LiTi6O12
Space group Pc (No. 7), 38 atoms in the conventional cell
Cell: a = 4.857 Å, b = 5.888 Å, c = 14.019 Å, β = 93.01 °
Li ×2 at 0.0677 0.6256 0.2153
Ti ×2 at 0.5313 0.3685 0.1552
Ti ×2 at 0.5366 0.8777 0.1528
Ti ×2 at 0.4439 0.1221 0.3396
Ti ×2 at 0.4989 0.6245 0.3511
Ti ×2 at 0.0036 0.3801 0.4963
Ti ×2 at 0.9991 0.8731 0.5009
O ×2 at 0.8206 0.8656 0.0696
O ×2 at 0.8190 0.3855 0.0695
O ×2 at 0.6937 0.1243 0.2272
O ×2 at 0.7005 0.6256 0.2299
O ×2 at 0.6836 0.3710 0.4037
O ×2 at 0.6791 0.8788 0.4049
O ×2 at 0.3214 0.1250 0.0946
O ×2 at 0.3031 0.6250 0.1018
O ×2 at 0.2969 0.3808 0.2710
O ×2 at 0.2950 0.8688 0.2722
O ×2 at 0.1810 0.1323 0.4330
O ×2 at 0.1860 0.6177 0.4318
Volume 200.2 Å³ per formula unit, formation energy -5839 kJ/mol

---

LiTi2O4
Space group P1 (No. 1), 49 atoms in the conventional cell
Cell: a = 7.788 Å, b = 7.801 Å, c = 10.379 Å, α = 71.74 °, β = 78.24 °, γ = 60.09 °
Li ×1 at 0.8378 0.3282 0.7619
Li ×1 at 0.6850 0.7933 0.7498
Li ×1 at 0.5212 0.2255 0.7521
Li ×1 at 0.2349 0.8848 0.7224
Li ×1 at 0.0357 0.1106 0.2484
Li ×1 at 0.4796 0.8086 0.2441
Li ×1 at 0.1610 0.6389 0.2480
Ti ×1 at 0.1415 0.5681 0.5289
Ti ×1 at 0.7141 0.8543 0.4750
Ti ×1 at 0.5722 0.2931 0.4696
Ti ×1 at 0.4437 0.6916 0.5200
Ti ×1 at 0.2831 0.1455 0.4890
Ti ×1 at 0.9959 0.9777 0.5231
Ti ×1 at 0.8824 0.4111 0.4799
Ti ×1 at 0.4309 0.7189 0.0003
Ti ×1 at 0.2839 0.1310 0.9930
Ti ×1 at 0.1416 0.5590 0.9915
Ti ×1 at 0.8602 0.4356 0.0075
Ti ×1 at 0.7258 0.8676 0.0010
Ti ×1 at 0.5650 0.2880 0.0281
Ti ×1 at 0.9997 0.9989 0.0059
O ×1 at 0.0476 0.2399 0.8960
O ×1 at 0.6332 0.5010 0.9034
O ×1 at 0.4978 0.9491 0.8866
O ×1 at 0.3558 0.3621 0.9025
O ×1 at 0.2007 0.8053 0.9028
O ×1 at 0.8969 0.6702 0.8922
O ×1 at 0.7608 0.1004 0.8978
O ×1 at 0.3473 0.2847 0.5971
O ×1 at 0.1916 0.7139 0.6299
O ×1 at 0.0452 0.1500 0.6115
O ×1 at 0.8877 0.5769 0.6020
O ×1 at 0.7443 0.0059 0.5983
O ×1 at 0.6268 0.4130 0.5984
O ×1 at 0.4810 0.8655 0.6055
O ×1 at 0.5427 0.1302 0.3832
O ×1 at 0.3858 0.5635 0.3983
O ×1 at 0.2501 0.9731 0.4053
O ×1 at 0.1148 0.4309 0.3947
O ×1 at 0.9762 0.8315 0.4014
O ×1 at 0.8327 0.2592 0.3901
O ×1 at 0.6781 0.6984 0.3874
O ×1 at 0.2324 0.9091 0.1203
O ×1 at 0.0910 0.3269 0.1078
O ×1 at 0.8070 0.1937 0.1127
O ×1 at 0.6536 0.6395 0.1041
O ×1 at 0.5183 0.0459 0.1061
O ×1 at 0.3654 0.4854 0.1102
O ×1 at 0.9526 0.7557 0.1038
Volume 74.0 Å³ per formula unit, formation energy -2008 kJ/mol